Crystal structures (computed, ±1.2 kcal/mol per atom)

CoGe7N10
Space group Pc (No. 7), 36 atoms in the conventional cell
Cell: a = 6.880 Å, b = 7.279 Å, c = 10.169 Å, β = 104.37 °
Co ×2 at 0.9984 0.4039 0.7042; neighbours 4 N at 2.03–2.26 Å
Ge ×2 at 0.5419 0.4808 0.8195; neighbours 4 N at 1.81–1.97 Å, 1 Ge at 2.76 Å
Ge ×2 at 0.3329 0.5186 0.0170; neighbours 4 N at 1.79–1.91 Å, 1 Ge at 2.76 Å
Ge ×2 at 0.1131 0.8962 0.0725; neighbours 4 N at 1.83 Å
Ge ×2 at 0.6616 0.8544 0.9941; neighbours 4 N at 1.80–1.85 Å
Ge ×2 at 0.8430 0.1159 0.8127; neighbours 4 N at 1.82–1.89 Å
Ge ×2 at 0.3043 0.1227 0.8808; neighbours 4 N at 1.81–1.85 Å
Ge ×2 at 0.4910 0.8629 0.6848; neighbours 4 N at 1.80–1.83 Å
N ×2 at 0.7617 0.3561 0.8018; neighbours 2 Ge at 1.81–1.83 Å, 1 Co at 2.14 Å
N ×2 at 0.5433 0.6330 0.9663; neighbours 3 Ge at 1.80–1.86 Å
N ×2 at 0.2984 0.3741 0.8565; neighbours 3 Ge at 1.85–1.97 Å, 1 Co at 2.26 Å
N ×2 at 0.1277 0.6476 0.0487; neighbours 2 Ge at 1.79–1.83 Å, 1 Co at 2.03 Å
N ×2 at 0.2992 0.0145 0.7200; neighbours 3 Ge at 1.81–1.83 Å
N ×2 at 0.4386 0.6206 0.6682; neighbours 3 Ge at 1.80–1.83 Å
N ×2 at 0.8855 0.8753 0.1364; neighbours 3 Ge at 1.84–1.89 Å, 1 Co at 2.22 Å
N ×2 at 0.0805 0.0721 0.9394; neighbours 3 Ge at 1.82–1.84 Å
N ×2 at 0.7091 0.9038 0.8266; neighbours 3 Ge at 1.82–1.85 Å
N ×2 at 0.5121 0.0518 0.0196; neighbours 3 Ge at 1.82 Å
Volume 246.6 Å³ per formula unit, formation energy 26 kcal/mol

---

Co5Ge2N6
Space group C2/c (No. 15), 52 atoms in the conventional cell
Cell: a = 10.465 Å, b = 4.663 Å, c = 13.148 Å, β = 113.29 °
Co ×8 at 0.4158 0.9452 0.5472; neighbours 3 N at 1.81–2.03 Å, 1 Ge at 2.40 Å, 3 Co at 2.49–2.58 Å
Co ×8 at 0.0559 0.1808 0.1791; neighbours 4 N at 1.85–1.99 Å, 3 Co at 2.49–2.56 Å
Co ×4 at 0.0000 0.6472 0.2500; neighbours 4 N at 1.80–1.92 Å, 4 Co at 2.49–2.52 Å
Ge ×8 at 0.6870 0.3316 0.0790; neighbours 3 N at 1.90–1.92 Å, 1 Co at 2.40 Å
N ×8 at 0.8803 0.3405 0.1683; neighbours 1 Ge at 1.90 Å, 4 Co at 1.92–2.03 Å
N ×8 at 0.0622 0.7936 0.1515; neighbours 3 Co at 1.80–1.95 Å, 1 Ge at 1.91 Å
N ×8 at 0.6378 0.7278 0.0765; neighbours 2 Co at 1.81–1.88 Å, 1 Ge at 1.92 Å
Volume 147.3 Å³ per formula unit, formation energy 152 kcal/mol

---

CoGeN2
Space group Pna2_1 (No. 33), 16 atoms in the conventional cell
Cell: a = 5.436 Å, b = 6.445 Å, c = 5.156 Å
Co ×4 at 0.5822 0.3776 0.9969; neighbours 4 N at 2.03–2.05 Å
Ge ×4 at 0.5757 0.8748 0.0002; neighbours 4 N at 1.85 Å
N ×4 at 0.5665 0.8899 0.3603; neighbours 2 Ge at 1.85 Å, 2 Co at 2.03 Å
N ×4 at 0.5986 0.3586 0.3926; neighbours 2 Ge at 1.86 Å, 2 Co at 2.04 Å
Volume 45.2 Å³ per formula unit, formation energy -5 kcal/mol

---

Co7GeN6
Space group P-1 (No. 2), 56 atoms in the conventional cell
Cell: a = 5.498 Å, b = 9.550 Å, c = 11.147 Å, α = 82.91 °, β = 84.43 °, γ = 89.25 °
Co ×2 at 0.8080 0.0429 0.9659; neighbours 3 N at 1.80–2.05 Å, 4 Co at 2.41–2.59 Å
Co ×2 at 0.7015 0.5167 0.4352; neighbours 2 N at 1.79–1.84 Å, 2 Co at 2.49–2.53 Å
Co ×2 at 0.6625 0.4154 0.0129; neighbours 3 N at 1.86–1.93 Å, 3 Co at 2.41–2.54 Å
Co ×2 at 0.7102 0.0117 0.5269; neighbours 2 N at 1.81 Å, 3 Co at 2.46–2.59 Å, 1 Ge at 2.61 Å
Co ×2 at 0.5789 0.2053 0.3611; neighbours 3 N at 1.82–1.89 Å, 1 Co at 2.50 Å
Co ×2 at 0.9212 0.2826 0.8664; neighbours 3 N at 1.80–1.89 Å, 4 Co at 2.48–2.59 Å
Co ×2 at 0.9118 0.7761 0.6071; neighbours 4 N at 1.84–2.02 Å, 2 Co at 2.47–2.59 Å
Co ×2 at 0.6133 0.7397 0.1167; neighbours 3 N at 1.74–1.91 Å, 1 Co at 2.59 Å
Co ×2 at 0.5135 0.1730 0.1097; neighbours 3 N at 1.81–1.84 Å, 3 Co at 2.54–2.58 Å
Co ×2 at 0.9005 0.3316 0.5698; neighbours 3 N at 1.79–1.88 Å, 2 Co at 2.47–2.49 Å
Co ×2 at 0.9095 0.7058 0.9254; neighbours 3 N at 1.82–1.85 Å
Co ×2 at 0.5728 0.7856 0.4209; neighbours 3 N at 1.79–1.99 Å, 1 Ge at 2.40 Å, 2 Co at 2.50–2.56 Å
Co ×2 at 0.3650 0.9495 0.2425; neighbours 4 N at 1.84–1.91 Å, 2 Co at 2.54–2.59 Å
Co ×2 at 0.1548 0.5131 0.7895; neighbours 4 N at 1.92–2.07 Å, 1 Co at 2.57 Å
Ge ×2 at 0.8529 0.9552 0.3082; neighbours 3 N at 1.86–1.89 Å, 2 Co at 2.40–2.61 Å
Ge ×2 at 0.6753 0.5335 0.7487; neighbours 4 N at 1.85–1.89 Å
N ×2 at 0.6222 0.0806 0.2458; neighbours 3 Co at 1.81–1.91 Å, 1 Ge at 1.86 Å
N ×2 at 0.9219 0.4024 0.7183; neighbours 1 Ge at 1.87 Å, 3 Co at 1.88–1.96 Å
N ×2 at 0.9144 0.6649 0.7674; neighbours 3 Co at 1.85–1.96 Å, 1 Ge at 1.87 Å
N ×2 at 0.5482 0.7865 0.2620; neighbours 3 Co at 1.74–1.84 Å
N ×2 at 0.7577 0.2014 0.4902; neighbours 5 Co at 1.82–2.02 Å
N ×2 at 0.8043 0.2369 0.0263; neighbours 5 Co at 1.82–2.05 Å
N ×2 at 0.7920 0.6676 0.4997; neighbours 4 Co at 1.79–1.85 Å
N ×2 at 0.7361 0.8577 0.9782; neighbours 4 Co at 1.80–1.87 Å
N ×2 at 0.5956 0.4038 0.3287; neighbours 3 Co at 1.84–1.92 Å, 1 Ge at 1.85 Å
N ×2 at 0.9252 0.1124 0.8123; neighbours 3 Co at 1.80–1.89 Å, 1 Ge at 1.89 Å
N ×2 at 0.8644 0.9501 0.6602; neighbours 3 Co at 1.81–1.91 Å, 1 Ge at 1.89 Å
N ×2 at 0.5428 0.5436 0.1185; neighbours 4 Co at 1.87–2.07 Å, 1 Ge at 1.89 Å
Volume 144.5 Å³ per formula unit, formation energy 120 kcal/mol

---

Co4GeN4
Space group Pnna (No. 52), 36 atoms in the conventional cell
Cell: a = 5.377 Å, b = 6.828 Å, c = 10.546 Å
Co ×8 at 0.6055 0.3580 0.5573; neighbours 4 N at 1.84–1.92 Å, 3 Co at 2.48–2.57 Å
Co ×4 at 0.2500 0.5000 0.0523; neighbours 4 N at 1.87–1.95 Å, 2 Co at 2.57 Å, 1 Ge at 2.75 Å
Co ×4 at 0.9583 0.2500 0.7500; neighbours 2 N at 1.79 Å, 2 Ge at 2.36 Å
Ge ×4 at 0.2500 0.5000 0.7915; neighbours 2 N at 1.89 Å, 3 Co at 2.36–2.75 Å
N ×8 at 0.9427 0.3827 0.6039; neighbours 4 Co at 1.79–1.92 Å
N ×8 at 0.4447 0.1237 0.5820; neighbours 3 Co at 1.84–1.95 Å, 1 Ge at 1.89 Å
Volume 96.8 Å³ per formula unit, formation energy 91 kcal/mol

---

Na3Co2Ge3O12
Space group Ia-3d (No. 230), 160 atoms in the conventional cell
Cell: a = 11.928 Å
Na ×24 at 0.8750 0.0000 0.7500; neighbours 8 O at 2.33–2.45 Å
Co ×16 at 0.0000 0.5000 0.0000; neighbours 6 O at 1.87 Å
Ge ×24 at 0.0000 0.7500 0.6250; neighbours 4 O at 1.76 Å
O ×96 at 0.8548 0.9669 0.5481; neighbours 1 Ge at 1.76 Å, 1 Co at 1.87 Å, 2 Na at 2.33–2.45 Å
Volume 212.1 Å³ per formula unit, formation energy -710 kcal/mol